## Crystal structures (calculated, ±0.05 eV/atom)

### ScZrFe4
Space group F-43m (No. 216), 24 atoms in the conventional cell
Cell: a = 7.034 Å
Zr ×4 at 0.2500 0.7500 0.2500
Sc ×4 at 0.0000 0.0000 0.5000
Fe ×16 at 0.3747 0.8747 0.6253
Volume 87.0 Å³ per formula unit, formation energy −0.261 eV/atom
Same arrangement of atoms: HoCu4Ag, LaEuAl4, LaGdAl4, PrHoAl4

### FeSe
Space group Pm-3m (No. 221), 2 atoms in the conventional cell
Cell: a = 3.118 Å
Fe ×1 at 0.0000 0.0000 0.0000
Se ×1 at 0.5000 0.5000 0.5000
Volume 30.3 Å³ per formula unit, formation energy 0.092 eV/atom
Same arrangement of atoms: AgI, RbF, NpN, AgN

### Fe7Se3
Space group P2_1/m (No. 11), 40 atoms in the conventional cell
Cell: a = 6.021 Å, b = 7.901 Å, c = 12.451 Å, β = 98.09 °
Fe ×4 at 0.0838 0.5106 0.6926
Fe ×4 at 0.8247 0.5894 0.5144
Fe ×2 at 0.2022 0.7500 0.8266
Fe ×4 at 0.3224 0.9103 0.9992
Fe ×4 at 0.5235 0.4810 0.1898
Fe ×2 at 0.6490 0.7500 0.3279
Fe ×2 at 0.3602 0.2500 0.0814
Fe ×2 at 0.2739 0.7500 0.1901
Fe ×2 at 0.2025 0.2500 0.2970
Fe ×2 at 0.8254 0.2500 0.4108
Se ×2 at 0.9122 0.2500 0.6172
Se ×2 at 0.3435 0.2500 0.8804
Se ×4 at 0.5200 0.4654 0.3801
Se ×4 at 0.9108 0.5284 0.8648
Volume 146.6 Å³ per formula unit, formation energy 0.028 eV/atom

### FeSe
Space group P4/nmm (No. 129), 4 atoms in the conventional cell, origin choice 2
Cell: a = 3.803 Å, c = 5.542 Å
Fe ×2 at 0.7500 0.2500 0.0000
Se ×2 at 0.7500 0.7500 0.2678
Volume 40.1 Å³ per formula unit, formation energy −0.294 eV/atom
Same arrangement of atoms: CuI, CuBr, CuSe, AgI